Lowest-energy products of mixtures of solids, 0 K (computed)

UCl6 + W ⟶ UCl4 + WCl2   -44 ± 4 kcal/mol
PCl5 + 5 Cs ⟶ P + 5 CsCl   -426 ± 5 kcal/mol
MoCl4 + AsCl5 ⟶ AsCl3 + MoCl6   -10 ± 1.8 kcal/mol
2 PdS2 + BaS ⟶ BaS3 + 2 PdS   -5 ± 4 kcal/mol
2 XeF4 + TcF4 ⟶ TcF6 + 2 XeF3   -32 ± 3 kcal/mol
LaBr3 + Bi: no products of lower energy found
CuO + Mg ⟶ Cu + MgO   -107 ± 1.4 kcal/mol
TbCl3 + DyCl3: no products of lower energy found
Tm2Se3 + 6 Li ⟶ 2 Tm + 3 Li2Se   -56 ± 10 kcal/mol
P2O5 + 3 Na2O ⟶ 2 Na3PO4   -256 ± 6 kcal/mol


SbCl5 + V ⟶ SbCl3 + VCl2   -4.01 ± 0.14 eV
Sr3N2 + 2 Gd ⟶ 3 Sr + 2 GdN   -4.03 ± 0.6 eV
NdCl3 + Sn: no products of lower energy found
2 Cr2O3 + 3 EuO ⟶ Cr + 3 EuCrO3   -2.65 ± 0.3 eV
PdBr2 + Fe ⟶ Pd + FeBr2   -1.26 ± 0.08 eV
Sm2Te3 + HgTe: no products of lower energy found
4 IrI3 + 3 Hf ⟶ 4 Ir + 3 HfI4   -12.56 ± 0.4 eV
Rb2S + Pu ⟶ 2 Rb + PuS   -0.65 ± 0.3 eV


ZrTe2 + Ho2Te3: no products of lower energy found
ReCl4 + LaCl3: no products of lower energy found
ThO2 + PbO: no products of lower energy found
Lu2Se3 + Pd: no products of lower energy found
TlF3 + NaF: no products of lower energy found
4 MoO2 + 4 Rb2O = Mo + 2 Rb + 3 Rb2MoO4   -8.98 ± 0.5 eV


AgBr + CeBr3: no products of lower energy found

FeF3 + Ag: no products of lower energy found

ZrSe2 + Hg: no products of lower energy found